Polymorphs of Ca2Al2O5 (computed, ±6 kJ/mol)

a) Ima2, 100.8 Å³ per formula unit, energy above the lowest 0.0 kJ/mol; a = 14.343 Å, b = 5.394 Å, c = 5.210 Å
   Ca (0.893, 0.524, 0.004): 8 O at 2.31–2.77 Å
   Al (0.000, 0.000, 0.997): 6 O at 1.88–2.05 Å
   Al (0.750, 0.426, 0.546): 4 O at 1.74–1.79 Å
   O (0.510, 0.248, 0.248): 2 Al at 1.88 Å, 4 Ca at 2.40–2.47 Å
   O (0.750, 0.364, 0.883): 2 Al at 1.78 Å, 2 Ca at 2.31 Å
   O (0.859, 0.556, 0.482): 2 Al at 1.74–2.05 Å, 3 Ca at 2.32–2.77 Å

b) Fmmm, 101.6 Å³ per formula unit, energy above the lowest 24.1 kJ/mol; a = 7.422 Å, b = 7.597 Å, c = 14.416 Å
   Ca (0.000, 0.773, 0.856): 9 O at 2.23–2.99 Å
   Al (0.250, 0.000, 0.750): 6 O at 1.86–2.06 Å
   Al (0.823, 0.500, 0.000): 4 O at 1.74–1.81 Å
   O (0.000, 0.500, 0.762): 2 Al at 1.86 Å, 4 Ca at 2.42–2.48 Å
   O (0.250, 0.750, 0.750): 2 Al at 1.90 Å, 4 Ca at 2.41 Å
   O (0.718, 0.500, 0.892): 2 Al at 1.74–2.06 Å, 4 Ca at 2.42–2.99 Å
   O (0.000, 0.664, 0.000): 2 Al at 1.81 Å, 2 Ca at 2.23 Å

---

Polymorphs of Ca2Al2SnH6Si6O22 (±30 kJ/mol)

a) P2_1/c, 444.7 Å³ per formula unit, relative energy 1566.2 kJ/mol; a = 7.680 Å, b = 7.662 Å, c = 15.868 Å, β = 107.7 °
   Ca: 8 O at 2.39–2.66 Å
   Al: 3 O at 1.77–1.79 Å
   Si: 3 to 4 O at 1.60–1.69 Å
   Sn: 6 O at 1.96–2.09 Å
   H: 1 O at 0.96 Å
   O: 0 to 2 Si at 1.60–1.69 Å, 0 to 1 Al at 1.77–1.79 Å, 0 to 2 Ca at 2.39–2.66 Å, 0 to 2 H at 0.96 Å, 0 to 1 Sn at 1.96–2.09 Å, 0 to 1 O at 1.45 Å

b) P2_1/c, 441.9 Å³ per formula unit, relative energy 0.0 kJ/mol; a = 7.439 Å, b = 7.695 Å, c = 15.740 Å, β = 101.2 °
   Ca: 8 O at 2.39–2.61 Å
   Al: 4 O at 1.72–1.75 Å
   Si: 4 O at 1.60–1.64 Å
   Sn: 6 O at 2.01–2.06 Å
   H: 1 O at 0.97 Å
   O: 0 to 2 Si at 1.60–1.64 Å, 0 to 1 Sn at 2.01–2.06 Å, 0 to 1 Al at 1.72–1.75 Å, 0 to 2 Ca at 2.39–2.61 Å, 0 to 2 H at 0.97 Å

---

Polymorphs of Ca2Al3O8 (±8 kJ/mol)

a) P1, 172.4 Å³ per formula unit, relative energy 0.0 kJ/mol; a = 7.874 Å, b = 7.895 Å, c = 11.781 Å, α = 87.6 °, β = 87.2 °, γ = 70.6 °
   Ca: 5 to 8 O at 2.24–3.15 Å
   Al: 4 O at 1.71–1.88 Å
   O: 0 to 2 Al at 1.71–1.88 Å, 1 to 3 Ca at 2.24–3.15 Å, 0 to 2 O at 1.30–1.46 Å
b) I-43m, 180.3 Å³ per formula unit, relative energy 103.8 kJ/mol; a = 8.967 Å
   Ca: 6 O at 2.26–2.57 Å
   Al: 4 O at 1.75 Å
   O: 0 to 2 Al at 1.75 Å, 1 to 3 Ca at 2.26–2.57 Å